Crystal structures (computed, from a machine-learned potential, ±0.7 kcal/mol per atom)

### TmO3
Space group Cm (No. 8), 8 atoms in the conventional cell
Cell: a = 6.518 Å, b = 3.591 Å, c = 4.622 Å, β = 106.00 °
Tm ×2 at 0.3980 0.5000 0.9378; neighbours 9 O at 2.15–3.09 Å
O ×2 at 0.3022 0.5000 0.3998; neighbours 1 O at 1.33 Å, 2 Tm at 2.38 Å
O ×2 at 0.2097 0.0000 0.8655; neighbours 3 Tm at 2.15 Å
O ×2 at 0.0901 0.5000 0.2970; neighbours 1 O at 1.33 Å, 4 Tm at 2.53–3.09 Å
Volume 52.0 Å³ per formula unit, formation energy -201 kcal/mol

---

### TmO2
Space group P-1 (No. 2), 6 atoms in the conventional cell
Cell: a = 3.499 Å, b = 4.197 Å, c = 5.969 Å, α = 71.94 °, β = 79.93 °, γ = 89.72 °
Tm ×2 at 0.2025 0.1686 0.1886; neighbours 7 O at 2.21–2.41 Å
O ×2 at 0.3899 0.8299 0.5348; neighbours 1 O at 1.53 Å, 3 Tm at 2.32–2.41 Å
O ×2 at 0.2290 0.7276 0.0568; neighbours 4 Tm at 2.21–2.23 Å
Volume 41.0 Å³ per formula unit, formation energy -222 kcal/mol

---

### TmVO3
Space group Pnma (No. 62), 20 atoms in the conventional cell
Cell: a = 5.628 Å, b = 7.477 Å, c = 5.201 Å
Tm ×4 at 0.4265 0.7500 0.5211; neighbours 9 O at 2.20–3.18 Å
V ×4 at 0.0000 0.5000 0.5000; neighbours 6 O at 1.98–2.06 Å
O ×4 at 0.9534 0.2500 0.6190; neighbours 2 V at 1.99 Å, 3 Tm at 2.20–3.18 Å
O ×8 at 0.6890 0.9408 0.6914; neighbours 2 V at 1.98–2.06 Å, 3 Tm at 2.24–2.64 Å
Volume 54.7 Å³ per formula unit, formation energy -379 kcal/mol


Crystal structure (±3 kJ/mol per atom)

### TmVO4
Space group I4_1/amd (No. 141), 24 atoms in the conventional cell, origin choice 2
Cell: a = 7.055 Å, c = 6.228 Å
Tm ×4 at 0.5000 0.7500 0.3750
V ×4 at 0.5000 0.2500 0.1250
O ×16 at 0.5000 0.9357 0.6989
Volume 77.5 Å³ per formula unit, formation energy -1852 kJ/mol
Same arrangement of atoms: ScAsO4, CaCrO4, SmAsO4, EuAsO4